Relaxed crystal structures (computed, machine-learned potential, ±5 kJ/mol per atom)

### Mn2Ti3NbP6O24
Space group R3 (No. 146), 108 atoms in the conventional cell
Cell: a = 8.658 Å, c = 20.805 Å
Ti ×3 at 0.6667 0.3333 0.1907
Ti ×3 at 0.6667 0.3333 0.9790
Ti ×3 at 0.6667 0.3333 0.6888
Mn ×3 at 0.6667 0.3333 0.3308
Mn ×3 at 0.6667 0.3333 0.8310
Nb ×3 at 0.6667 0.3333 0.4767
P ×9 at 0.0329 0.6618 0.9177
P ×9 at 0.9983 0.2902 0.7507
O ×9 at 0.8549 0.3373 0.0242
O ×9 at 0.0141 0.8281 0.9225
O ×9 at 0.1301 0.6615 0.8556
O ×9 at 0.8452 0.4956 0.9121
O ×9 at 0.0072 0.2010 0.8112
O ×9 at 0.1665 0.4770 0.7425
O ×9 at 0.8348 0.3134 0.7547
O ×9 at 0.8585 0.5360 0.6431
Volume 450.2 Å³ per formula unit, formation energy -9418 kJ/mol
Same arrangement of atoms: Fe3SnV2P6O24, Ni3Sn2VP6O24, Co2Fe3VP6O24, Ni2CrTi3P6O24

---

### SeF4
Space group P2_12_12_1 (No. 19), 20 atoms in the conventional cell
Cell: a = 4.853 Å, b = 5.385 Å, c = 11.762 Å
Se ×4 at 0.3352 0.4111 0.1248
F ×4 at 0.1368 0.1633 0.0614
F ×4 at 0.3039 0.4034 0.5255
F ×4 at 0.4248 0.5640 0.7184
F ×4 at 0.0295 0.3077 0.6883
Volume 76.8 Å³ per formula unit, formation energy -837 kJ/mol

---

### TiMoS3
Space group P2_1/m (No. 11), 10 atoms in the conventional cell
Cell: a = 6.101 Å, b = 3.262 Å, c = 8.622 Å, β = 105.01 °
Ti ×2 at 0.7673 0.7500 0.5070
Mo ×2 at 0.6170 0.7500 0.1257
S ×2 at 0.4789 0.7500 0.6699
S ×2 at 0.0044 0.7500 0.3199
S ×2 at 0.2241 0.7500 0.0126
Volume 82.9 Å³ per formula unit, formation energy -581 kJ/mol

---

### CaHoW2O6
Space group Pmn2_1 (No. 31), 20 atoms in the conventional cell
Cell: a = 7.726 Å, b = 5.728 Å, c = 5.351 Å
Ca ×2 at 0.5000 0.1870 0.4830
Ho ×2 at 0.5000 0.6808 0.0218
W ×4 at 0.7505 0.2493 0.0002
O ×2 at 0.0000 0.2017 0.1251
O ×4 at 0.6929 0.9438 0.1851
O ×4 at 0.6981 0.4541 0.3029
O ×2 at 0.0000 0.7023 0.3934
Volume 118.4 Å³ per formula unit, formation energy -2443 kJ/mol

---

### Ba2PbS3O12
Space group Pm (No. 6), 72 atoms in the conventional cell
Cell: a = 11.146 Å, b = 5.395 Å, c = 16.536 Å, β = 97.28 °
Ba ×1 at 0.1571 0.5000 0.6591
Ba ×1 at 0.4901 0.5000 0.3239
Ba ×1 at 0.5635 0.0000 0.1121
Ba ×1 at 0.8993 0.0000 0.7806
Ba ×1 at 0.2327 0.0000 0.4464
Ba ×1 at 0.1706 0.0000 0.0061
Ba ×1 at 0.5089 0.0000 0.6747
Ba ×1 at 0.8411 0.0000 0.3377
Pb ×1 at 0.4320 0.5000 0.8852
Pb ×1 at 0.7635 0.5000 0.5499
Pb ×1 at 0.0931 0.5000 0.2162
Pb ×1 at 0.8228 0.5000 0.9911
S ×1 at 0.9379 0.0000 0.1274
S ×1 at 0.2784 0.0000 0.7968
S ×1 at 0.6111 0.0000 0.4619
S ×1 at 0.3095 0.0000 0.2481
S ×1 at 0.6510 0.0000 0.9183
S ×1 at 0.9773 0.0000 0.5817
S ×1 at 0.3943 0.5000 0.5418
S ×1 at 0.7284 0.5000 0.2063
S ×1 at 0.0574 0.5000 0.8754
S ×1 at 0.0195 0.5000 0.4142
S ×1 at 0.3511 0.5000 0.0800
S ×1 at 0.6868 0.5000 0.7506
O ×2 at 0.9838 0.2243 0.0883
O ×2 at 0.3294 0.2234 0.7607
O ×2 at 0.6620 0.2233 0.4256
O ×2 at 0.2733 0.7767 0.2920
O ×2 at 0.6148 0.7758 0.9623
O ×2 at 0.9412 0.7769 0.6257
O ×2 at 0.3413 0.7215 0.5769
O ×2 at 0.6734 0.7207 0.2405
O ×2 at 0.0041 0.7209 0.9106
O ×2 at 0.0474 0.2792 0.3666
O ×2 at 0.3787 0.2792 0.0324
O ×2 at 0.7148 0.2793 0.7030
O ×1 at 0.9894 0.0000 0.2141
O ×1 at 0.3185 0.0000 0.8848
O ×1 at 0.6513 0.0000 0.5500
O ×1 at 0.4426 0.0000 0.2519
O ×1 at 0.7839 0.0000 0.9223
O ×1 at 0.1104 0.0000 0.5855
O ×1 at 0.3588 0.5000 0.4530
O ×1 at 0.6975 0.5000 0.1170
O ×1 at 0.0219 0.5000 0.7865
O ×1 at 0.8895 0.5000 0.4233
O ×1 at 0.2213 0.5000 0.0895
O ×1 at 0.5564 0.5000 0.7590
O ×1 at 0.4796 0.0000 0.4423
O ×1 at 0.8066 0.0000 0.1165
O ×1 at 0.1468 0.0000 0.7772
O ×1 at 0.2503 0.0000 0.1647
O ×1 at 0.5908 0.0000 0.8351
O ×1 at 0.9178 0.0000 0.4984
O ×1 at 0.8591 0.5000 0.2319
O ×1 at 0.1888 0.5000 0.8973
O ×1 at 0.5256 0.5000 0.5642
O ×1 at 0.0959 0.5000 0.4930
O ×1 at 0.4283 0.5000 0.1585
O ×1 at 0.7625 0.5000 0.8298
Volume 246.6 Å³ per formula unit, formation energy -3903 kJ/mol

---

### PbH4P2O8
Space group P-1 (No. 2), 30 atoms in the conventional cell
Cell: a = 5.560 Å, b = 7.793 Å, c = 8.548 Å, α = 70.93 °, β = 73.37 °, γ = 89.04 °
P ×2 at 0.8189 0.2686 0.4289
P ×2 at 0.3986 0.7557 0.9711
H ×2 at 0.5159 0.8024 0.6853
H ×2 at 0.3216 0.4846 0.9451
H ×2 at 0.1186 0.1390 0.2879
H ×2 at 0.0155 0.4831 0.1841
Pb ×2 at 0.8040 0.8267 0.2505
O ×2 at 0.5666 0.8411 0.7758
O ×2 at 0.5725 0.6905 0.0805
O ×2 at 0.2154 0.8886 0.0160
O ×2 at 0.5393 0.2492 0.4544
O ×2 at 0.2340 0.5890 0.9770
O ×2 at 0.9338 0.1420 0.3183
O ×2 at 0.8945 0.2280 0.5891
O ×2 at 0.9290 0.4701 0.3049
Volume 167.1 Å³ per formula unit, formation energy -2594 kJ/mol